Relaxed crystal structures (calculated, ±1.5 kcal/mol per atom)

### CuH5PO5
Space group P2_12_12_1 (No. 19), 48 atoms in the conventional cell
Cell: a = 6.638 Å, b = 7.338 Å, c = 8.902 Å
Cu ×4 at 0.2728 0.5293 0.0986; neighbours 5 O at 1.94–2.27 Å
P ×4 at 0.0135 0.1812 0.1476; neighbours 1 H at 1.39 Å, 3 O at 1.53 Å
H ×4 at 0.1874 0.8665 0.0372; neighbours 1 O at 0.99 Å
H ×4 at 0.3793 0.8120 0.9416; neighbours 1 O at 0.99 Å
H ×4 at 0.5166 0.4405 0.3419; neighbours 1 O at 0.97 Å
H ×4 at 0.5612 0.6431 0.3250; neighbours 1 O at 0.98 Å
H ×4 at 0.8652 0.3074 0.1130; neighbours 1 P at 1.39 Å
O ×4 at 0.9761 0.1111 0.3071; neighbours 1 P at 1.53 Å, 1 Cu at 1.95 Å
O ×4 at 0.2189 0.2747 0.1433; neighbours 1 P at 1.53 Å, 1 Cu at 1.94 Å
O ×4 at 0.0015 0.0284 0.0310; neighbours 1 P at 1.53 Å, 1 Cu at 1.95 Å
O ×4 at 0.3072 0.7870 0.0368; neighbours 2 H at 0.99 Å, 1 Cu at 1.98 Å
O ×4 at 0.4520 0.5543 0.3146; neighbours 2 H at 0.97 Å, 1 Cu at 2.27 Å
Volume 108.4 Å³ per formula unit, formation energy -365 kcal/mol

### Cu2HPO5
Space group Pnnm (No. 58), 36 atoms in the conventional cell
Cell: a = 8.032 Å, b = 8.356 Å, c = 5.872 Å
Cu ×4 at 0.0000 0.0000 0.2487; neighbours 6 O at 1.96–2.38 Å
Cu ×4 at 0.6378 0.8742 0.5000; neighbours 5 O at 1.93–2.04 Å
P ×4 at 0.7657 0.7521 0.0000; neighbours 4 O at 1.52–1.56 Å
H ×4 at 0.9223 0.7900 0.5000; neighbours 1 O at 0.97 Å
O ×4 at 0.8648 0.9127 0.0000; neighbours 1 P at 1.56 Å, 2 Cu at 1.96 Å
O ×4 at 0.8972 0.6163 0.0000; neighbours 1 P at 1.55 Å, 2 Cu at 1.93–2.04 Å
O ×8 at 0.6573 0.7392 0.2119; neighbours 1 P at 1.52 Å, 2 Cu at 2.04–2.38 Å
O ×4 at 0.8764 0.8974 0.5000; neighbours 1 H at 0.97 Å, 3 Cu at 1.93–1.97 Å
Volume 98.5 Å³ per formula unit, formation energy -332 kcal/mol

### CuH4P2O4
Space group P-1 (No. 2), 22 atoms in the conventional cell
Cell: a = 5.444 Å, b = 6.531 Å, c = 7.053 Å, α = 90.01 °, β = 90.20 °, γ = 97.22 °
Cu ×1 at 0.5000 0.0000 0.0000; neighbours 6 O at 1.94–2.39 Å
Cu ×1 at 0.5000 0.5000 0.0000; neighbours 6 O at 1.94–2.39 Å
P ×2 at 0.9997 0.7499 0.8527; neighbours 2 H at 1.40 Å, 2 O at 1.51 Å
P ×2 at 0.4997 0.7500 0.3798; neighbours 2 H at 1.40 Å, 2 O at 1.51 Å
H ×2 at 0.9915 0.5784 0.7332; neighbours 1 P at 1.40 Å
H ×2 at 0.0084 0.9213 0.7332; neighbours 1 P at 1.40 Å
H ×2 at 0.7000 0.7714 0.5055; neighbours 1 P at 1.40 Å
H ×2 at 0.7082 0.2720 0.5028; neighbours 1 P at 1.40 Å
O ×2 at 0.7629 0.7357 0.9663; neighbours 1 P at 1.51 Å, 2 Cu at 1.98–2.39 Å
O ×2 at 0.7641 0.2358 0.0317; neighbours 1 P at 1.51 Å, 2 Cu at 1.98–2.39 Å
O ×2 at 0.5035 0.9496 0.2710; neighbours 1 P at 1.51 Å, 1 Cu at 1.94 Å
O ×2 at 0.5033 0.5510 0.2712; neighbours 1 P at 1.51 Å, 1 Cu at 1.94 Å
Volume 124.4 Å³ per formula unit, formation energy -278 kcal/mol

### Cu3H2P2O9
Space group C2/c (No. 15), 128 atoms in the conventional cell
Cell: a = 17.710 Å, b = 6.179 Å, c = 12.090 Å, β = 104.90 °
Cu ×8 at 0.2448 0.0899 0.9054; neighbours 5 O at 1.95–2.30 Å
Cu ×8 at 0.0908 0.8158 0.8605; neighbours 4 O at 1.93–1.98 Å
Cu ×8 at 0.3867 0.9078 0.8175; neighbours 5 O at 1.90–2.25 Å
P ×8 at 0.2456 0.8939 0.1421; neighbours 4 O at 1.50–1.56 Å
P ×8 at 0.0706 0.3217 0.9033; neighbours 4 O at 1.51–1.57 Å
H ×8 at 0.4702 0.5085 0.8655; neighbours 1 O at 1.00 Å
H ×8 at 0.4528 0.2707 0.9039; neighbours 1 O at 0.99 Å
O ×8 at 0.2537 0.0955 0.0713; neighbours 1 P at 1.54 Å, 2 Cu at 1.96 Å
O ×8 at 0.1115 0.1226 0.8679; neighbours 1 P at 1.54 Å, 2 Cu at 1.93–2.30 Å
O ×8 at 0.4835 0.7676 0.8796; neighbours 1 P at 1.53 Å, 1 Cu at 1.90 Å
O ×8 at 0.2054 0.7937 0.8897; neighbours 1 P at 1.56 Å, 2 Cu at 1.95–1.97 Å
O ×8 at 0.3388 0.6683 0.8797; neighbours 1 P at 1.50 Å, 1 Cu at 1.95 Å
O ×8 at 0.4169 0.0107 0.6764; neighbours 1 P at 1.57 Å, 2 Cu at 1.93–2.02 Å
O ×8 at 0.3967 0.1186 0.9721; neighbours 1 P at 1.51 Å, 1 Cu at 2.25 Å
O ×8 at 0.4785 0.3519 0.8534; neighbours 2 H at 0.99 Å, 1 Cu at 1.98 Å
O ×8 at 0.2838 0.9484 0.2693; neighbours 1 P at 1.55 Å, 2 Cu at 1.96–1.98 Å
Volume 159.8 Å³ per formula unit, formation energy -622 kcal/mol

### CuH4P2O6
Space group P2_1/c (No. 14), 52 atoms in the conventional cell
Cell: a = 8.969 Å, b = 8.614 Å, c = 8.037 Å, β = 112.49 °
Cu ×4 at 0.3411 0.9309 0.3748; neighbours 4 O at 1.92–1.94 Å
P ×4 at 0.5027 0.8418 0.7961; neighbours 1 H at 1.39 Å, 3 O at 1.52 Å
P ×4 at 0.0303 0.9560 0.7344; neighbours 1 H at 1.38 Å, 3 O at 1.49–1.56 Å
H ×4 at 0.4486 0.9250 0.9105; neighbours 1 P at 1.39 Å
H ×4 at 0.9891 0.8122 0.6539; neighbours 1 P at 1.38 Å
H ×4 at 0.1957 0.5092 0.5169; neighbours 1 O at 0.99 Å
H ×4 at 0.7709 0.4736 0.8568; neighbours 1 O at 0.99 Å
O ×4 at 0.3643 0.8568 0.6114; neighbours 1 P at 1.53 Å, 1 Cu at 1.94 Å
O ×4 at 0.5276 0.6760 0.8665; neighbours 1 P at 1.52 Å, 1 Cu at 1.93 Å
O ×4 at 0.6601 0.9159 0.8033; neighbours 1 P at 1.53 Å, 1 Cu at 1.94 Å
O ×4 at 0.1103 0.5593 0.7958; neighbours 1 P at 1.49 Å, 1 Cu at 1.92 Å
O ×4 at 0.8546 0.5403 0.8402; neighbours 1 H at 0.99 Å, 1 P at 1.56 Å
O ×4 at 0.1275 0.9114 0.9337; neighbours 1 H at 0.99 Å, 1 P at 1.55 Å
Volume 143.4 Å³ per formula unit, formation energy -431 kcal/mol

### CuU2H16P2O20
Space group P4/n (No. 85), 82 atoms in the conventional cell, origin choice 2
Cell: a = 6.922 Å, c = 17.183 Å
U ×2 at 0.7500 0.7500 0.9471; neighbours 6 O at 1.78–2.28 Å
U ×2 at 0.7500 0.7500 0.4474; neighbours 6 O at 1.78–2.30 Å
Cu ×2 at 0.7500 0.7500 0.6891; neighbours 5 O at 1.96–2.35 Å
P ×2 at 0.2500 0.7500 0.0000; neighbours 4 O at 1.53 Å
P ×2 at 0.2500 0.7500 0.5000; neighbours 4 O at 1.54 Å
H ×8 at 0.4224 0.8646 0.1429; neighbours 1 O at 0.97 Å
H ×8 at 0.6683 0.0845 0.6427; neighbours 1 O at 0.97 Å
H ×8 at 0.6456 0.0812 0.7334; neighbours 1 O at 0.99 Å
H ×8 at 0.5317 0.7136 0.1937; neighbours 1 O at 0.98 Å
O ×2 at 0.7500 0.7500 0.5522; neighbours 1 U at 1.80 Å, 1 Cu at 2.35 Å
O ×2 at 0.7500 0.7500 0.0506; neighbours 1 U at 1.78 Å
O ×2 at 0.7500 0.7500 0.3441; neighbours 1 U at 1.78 Å
O ×2 at 0.7500 0.7500 0.8422; neighbours 1 U at 1.80 Å
O ×8 at 0.0770 0.7930 0.9469; neighbours 1 P at 1.53 Å, 1 U at 2.28 Å
O ×8 at 0.0782 0.6985 0.4473; neighbours 1 P at 1.54 Å, 1 U at 2.30 Å
O ×8 at 0.7257 0.0316 0.6899; neighbours 2 H at 0.97–0.99 Å, 1 Cu at 1.96 Å
O ×8 at 0.4869 0.8479 0.1927; neighbours 2 H at 0.97 Å
Volume 411.6 Å³ per formula unit, formation energy -1705 kcal/mol

### CuPbH2SO6
Space group P2_1/m (No. 11), 22 atoms in the conventional cell
Cell: a = 4.655 Å, b = 5.627 Å, c = 9.614 Å, β = 102.25 °
Cu ×2 at 0.5000 0.5000 0.0000; neighbours 4 O at 1.92–1.97 Å
H ×2 at 0.0490 0.7500 0.9417; neighbours 1 O at 0.99 Å
H ×2 at 0.8831 0.7500 0.1345; neighbours 1 O at 0.97 Å
Pb ×2 at 0.1754 0.7500 0.6576; neighbours 8 O at 2.33–3.06 Å
S ×2 at 0.3816 0.7500 0.3321; neighbours 4 O at 1.46–1.49 Å
O ×2 at 0.5563 0.7500 0.4776; neighbours 1 S at 1.46 Å, 2 Pb at 2.73–3.03 Å
O ×2 at 0.0642 0.7500 0.3321; neighbours 1 S at 1.48 Å, 3 Pb at 3.04–3.06 Å
O ×4 at 0.5538 0.0352 0.7465; neighbours 1 S at 1.49 Å, 1 Pb at 2.40 Å
O ×2 at 0.7866 0.7500 0.0345; neighbours 1 H at 0.97 Å, 2 Cu at 1.92 Å
O ×2 at 0.2326 0.7500 0.9044; neighbours 1 H at 0.99 Å, 2 Cu at 1.97 Å, 1 Pb at 2.33 Å
Volume 123.1 Å³ per formula unit, formation energy -338 kcal/mol

### CuPb4H6S2O14
Space group P-1 (No. 2), 27 atoms in the conventional cell
Cell: a = 5.791 Å, b = 7.888 Å, c = 7.889 Å, α = 111.61 °, β = 100.33 °, γ = 97.65 °
Cu ×1 at 0.0000 0.0000 0.0000; neighbours 6 O at 1.95–2.47 Å
H ×2 at 0.1621 0.1953 0.3474; neighbours 1 O at 0.98 Å
H ×2 at 0.2216 0.7473 0.9202; neighbours 1 O at 0.97 Å
H ×2 at 0.1801 0.5441 0.5884; neighbours 1 O at 0.97 Å
Pb ×2 at 0.3699 0.4878 0.2549; neighbours 7 O at 2.34–3.03 Å
Pb ×2 at 0.5592 0.0462 0.2708; neighbours 7 O at 2.38–3.01 Å
S ×2 at 0.0599 0.2758 0.7381; neighbours 4 O at 1.47–1.49 Å
O ×2 at 0.2133 0.1870 0.2336; neighbours 1 H at 0.98 Å, 1 Cu at 1.95 Å, 2 Pb at 2.36–2.44 Å
O ×2 at 0.2776 0.8805 0.9568; neighbours 1 H at 0.97 Å, 1 Cu at 1.99 Å, 2 Pb at 2.38–2.47 Å
O ×2 at 0.3204 0.6008 0.5619; neighbours 1 H at 0.97 Å, 3 Pb at 2.34–2.54 Å
O ×2 at 0.8019 0.1889 0.6836; neighbours 1 S at 1.47 Å, 3 Pb at 2.77–3.01 Å
O ×2 at 0.1689 0.2146 0.5771; neighbours 1 S at 1.47 Å, 1 Pb at 3.03 Å
O ×2 at 0.0866 0.4824 0.8112; neighbours 1 S at 1.49 Å, 1 Pb at 2.66 Å
O ×2 at 0.1874 0.2245 0.8865; neighbours 1 S at 1.48 Å, 1 Cu at 2.47 Å, 2 Pb at 2.78 Å
Volume 321.7 Å³ per formula unit, formation energy -826 kcal/mol


Relaxed crystal structures (±0.05 eV/atom)

CuRe2H8O12
Space group P-1 (No. 2), 23 atoms in the conventional cell
Cell: a = 6.647 Å, b = 6.648 Å, c = 6.993 Å, α = 71.35 °, β = 64.46 °, γ = 73.97 °
Cu ×1 at 0.0000 0.5000 0.0000
Re ×2 at 0.3238 0.0643 0.3019
H ×2 at 0.8027 0.2771 0.9237
H ×2 at 0.0416 0.2858 0.7303
H ×2 at 0.4206 0.3979 0.7439
H ×2 at 0.3092 0.6220 0.6413
O ×2 at 0.3471 0.7851 0.3814
O ×2 at 0.2716 0.1652 0.5205
O ×2 at 0.5685 0.1384 0.0913
O ×2 at 0.1005 0.1671 0.2155
O ×2 at 0.9229 0.3635 0.8355
O ×2 at 0.3048 0.5220 0.7798
Volume 260.7 Å³ per formula unit, formation energy -1.280 eV/atom

---

Cu5H14S2O18
Space group P-1 (No. 2), 39 atoms in the conventional cell
Cell: a = 5.478 Å, b = 6.031 Å, c = 10.946 Å, α = 91.14 °, β = 102.74 °, γ = 92.72 °
Cu ×1 at 0.0000 0.0000 0.0000
Cu ×1 at 0.0000 0.5000 0.0000
Cu ×2 at 0.4960 0.2494 0.0022
Cu ×1 at 0.0000 0.5000 0.5000
H ×2 at 0.1520 0.2538 0.1793
H ×2 at 0.2549 0.5046 0.8257
H ×2 at 0.2389 0.0010 0.8301
H ×2 at 0.8728 0.8761 0.5786
H ×2 at 0.7435 0.8402 0.4319
H ×2 at 0.3447 0.7577 0.6487
H ×2 at 0.4451 0.5216 0.6382
S ×2 at 0.7075 0.1713 0.7211
O ×2 at 0.1638 0.2624 0.0929
O ×2 at 0.2903 0.4977 0.9161
O ×2 at 0.2902 0.9924 0.9205
O ×2 at 0.7502 0.2342 0.8560
O ×2 at 0.9056 0.0248 0.7040
O ×2 at 0.7125 0.3727 0.6477
O ×2 at 0.4593 0.0504 0.6817
O ×2 at 0.8578 0.7781 0.5037
O ×2 at 0.2921 0.5996 0.6421
Volume 352.2 Å³ per formula unit, formation energy -1.166 eV/atom